# Relaxed crystal structures (calculated, machine-learned potential, ±5 kJ/mol per atom)

### Yb2IrAg
Space group Fm-3m (No. 225), 16 atoms in the conventional cell
Cell: a = 6.878 Å
Yb ×8 at 0.2500 0.7500 0.2500; neighbours 4 Ir at 2.98 Å, 4 Ag at 2.98 Å, 6 Yb at 3.44 Å
Ag ×4 at 0.5000 0.0000 0.0000; neighbours 8 Yb at 2.98 Å, 6 Ir at 3.44 Å
Ir ×4 at 0.0000 0.0000 0.0000; neighbours 8 Yb at 2.98 Å, 6 Ag at 3.44 Å
Volume 81.3 Å³ per formula unit, formation energy -134 kJ/mol
Same arrangement of atoms: Li2PdSn, Hf2NiCu, LiPd2As, FeCu2Sn

---

### IrAgZn2
Space group Cmmm (No. 65), 8 atoms in the conventional cell
Cell: a = 5.926 Å, b = 6.330 Å, c = 3.034 Å
Zn ×4 at 0.2500 0.7500 0.0000; neighbours 4 Ir at 2.65 Å, 4 Ag at 2.65 Å, 4 Zn at 2.96–3.03 Å
Ag ×2 at 0.0000 0.0000 0.5000; neighbours 8 Zn at 2.65 Å, 4 Ir at 2.96–3.16 Å, 2 Ag at 3.03 Å
Ir ×2 at 0.5000 0.0000 0.5000; neighbours 8 Zn at 2.65 Å, 4 Ag at 2.96–3.16 Å, 2 Ir at 3.03 Å
Volume 56.9 Å³ per formula unit, formation energy -67 kJ/mol